Relaxed crystal structures (calculated, from a machine-learned potential, ±0.05 eV/atom)

ZrC8N2Cl6
Space group P1 (No. 1), 17 atoms in the conventional cell
Cell: a = 6.132 Å, b = 7.446 Å, c = 9.174 Å, α = 113.65 °, β = 102.02 °, γ = 92.81 °
Zr ×1 at 0.1243 0.9729 0.9748
C ×1 at 0.0941 0.8271 0.4552
C ×1 at 0.5038 0.5831 0.2234
C ×1 at 0.2265 0.7464 0.3782
C ×1 at 0.9390 0.9166 0.5448
C ×1 at 0.8491 0.2443 0.5051
C ×1 at 0.3892 0.3371 0.7221
C ×1 at 0.7178 0.2314 0.5998
C ×1 at 0.8605 0.0837 0.5520
N ×1 at 0.3721 0.6608 0.2965
N ×1 at 0.5478 0.2919 0.6695
Cl ×1 at 0.9572 0.2515 0.9857
Cl ×1 at 0.3605 0.0977 0.2398
Cl ×1 at 0.3964 0.8925 0.8249
Cl ×1 at 0.8992 0.7176 0.9842
Cl ×1 at 0.8352 0.7978 0.6530
Cl ×1 at 0.9273 0.3473 0.3910
Volume 371.1 Å³ per formula unit, formation energy 0.056 eV/atom

---

TiSn6F16
Space group C2/c (No. 15), 92 atoms in the conventional cell
Cell: a = 18.131 Å, b = 7.649 Å, c = 10.840 Å, β = 91.02 °
Ti ×4 at 0.5000 0.8303 0.7500
Sn ×8 at 0.5719 0.6675 0.3936
Sn ×8 at 0.8559 0.3983 0.4717
Sn ×8 at 0.7075 0.4120 0.1805
F ×8 at 0.7343 0.1258 0.4058
F ×8 at 0.6580 0.8406 0.4563
F ×8 at 0.6523 0.6360 0.2537
F ×8 at 0.5681 0.0017 0.7938
F ×8 at 0.9624 0.3335 0.9094
F ×8 at 0.7190 0.0086 0.6572
F ×8 at 0.5678 0.6580 0.7968
F ×8 at 0.8698 0.0078 0.9860
Volume 375.8 Å³ per formula unit, formation energy -2.628 eV/atom

---

Na10Ca3Hf5P12O48
Space group P1 (No. 1), 234 atoms in the conventional cell
Cell: a = 9.026 Å, b = 15.592 Å, c = 22.055 Å, α = 89.84 °, β = 89.89 °, γ = 89.92 °
Na: neighbours 5 to 9 O at 2.23–3.04 Å
Ca: neighbours 6 O at 2.16–2.41 Å
Hf: neighbours 6 O at 1.99–2.20 Å
P: neighbours 4 O at 1.49–1.59 Å
O: neighbours 1 P at 1.49–1.59 Å, 0 to 1 Hf at 1.99–2.20 Å, 0 to 1 Ca at 2.16–2.41 Å, 0 to 3 Na at 2.23–3.04 Å
Volume 1034.7 Å³ per formula unit, formation energy -2.941 eV/atom

---

LiBi2P3O12
Space group P2_1 (No. 4), 72 atoms in the conventional cell
Cell: a = 8.529 Å, b = 9.009 Å, c = 12.269 Å, β = 90.50 °
Li ×2 at 0.1128 0.0934 0.4367
Li ×2 at 0.8373 0.9310 0.9337
Bi ×2 at 0.0075 0.5090 0.3502
Bi ×2 at 0.9662 0.4404 0.8573
Bi ×2 at 0.4725 0.5380 0.6438
Bi ×2 at 0.4810 0.9589 0.8633
P ×2 at 0.3581 0.8822 0.5779
P ×2 at 0.3141 0.7448 0.2533
P ×2 at 0.3066 0.6228 0.8915
P ×2 at 0.2080 0.2269 0.2602
P ×2 at 0.1472 0.1318 0.9174
P ×2 at 0.1248 0.3728 0.6070
O ×2 at 0.4969 0.9522 0.5129
O ×2 at 0.8035 0.6052 0.8299
O ×2 at 0.8985 0.7931 0.0456
O ×2 at 0.8883 0.6238 0.2020
O ×2 at 0.8928 0.9893 0.4812
O ×2 at 0.8488 0.0795 0.1700
O ×2 at 0.7975 0.4345 0.4679
O ×2 at 0.7778 0.1478 0.6712
O ×2 at 0.7529 0.8712 0.7971
O ×2 at 0.7110 0.8890 0.3369
O ×2 at 0.6841 0.6042 0.0510
O ×2 at 0.6655 0.6822 0.6523
O ×2 at 0.6477 0.3918 0.6872
O ×2 at 0.6685 0.0220 0.0114
O ×2 at 0.6394 0.2080 0.4371
O ×2 at 0.6233 0.4189 0.3027
O ×2 at 0.7027 0.2852 0.0809
O ×2 at 0.5385 0.1782 0.7919
O ×2 at 0.5582 0.1014 0.1938
O ×2 at 0.7909 0.2858 0.8512
O ×2 at 0.1032 0.2143 0.5685
O ×2 at 0.0590 0.2391 0.3251
O ×2 at 0.9932 0.4073 0.6908
O ×2 at 0.9636 0.5225 0.0208
Volume 235.7 Å³ per formula unit, formation energy -1.984 eV/atom

---

PrErIn2
Space group Fm-3m (No. 225), 16 atoms in the conventional cell
Cell: a = 7.526 Å
Pr ×4 at 0.0000 0.0000 0.5000
Er ×4 at 0.0000 0.5000 0.5000
In ×8 at 0.7500 0.7500 0.2500
Volume 106.6 Å³ per formula unit, formation energy -0.595 eV/atom

---

ZnIn2Se4
Space group I-42m (No. 121), 14 atoms in the conventional cell
Cell: a = 5.722 Å, c = 11.288 Å
Zn ×2 at 0.0000 0.0000 0.5000
In ×4 at 0.5000 0.0000 0.2500
Se ×8 at 0.2650 0.2650 0.3916
Volume 184.8 Å³ per formula unit, formation energy -0.760 eV/atom

---

AlH3O3
Space group Pc (No. 7), 56 atoms in the conventional cell
Cell: a = 8.764 Å, b = 4.935 Å, c = 12.779 Å, β = 131.08 °
Al ×2 at 0.1666 0.7068 0.5010
Al ×2 at 0.8333 0.7683 0.4988
Al ×2 at 0.3418 0.2126 0.5033
Al ×2 at 0.6639 0.2665 0.5004
H ×2 at 0.2118 0.1094 0.6251
H ×2 at 0.7710 0.3375 0.3719
H ×2 at 0.8894 0.5765 0.7024
H ×2 at 0.3143 0.7732 0.3971
H ×2 at 0.6312 0.9038 0.6088
H ×2 at 0.2994 0.3575 0.2990
H ×2 at 0.0669 0.4162 0.6143
H ×2 at 0.8082 0.8623 0.2966
H ×2 at 0.5014 0.5202 0.7062
H ×2 at 0.5012 0.9662 0.2957
H ×2 at 0.0168 0.0790 0.7055
H ×2 at 0.9974 0.2450 0.3900
O ×2 at 0.2951 0.0205 0.6115
O ×2 at 0.6992 0.4537 0.3869
O ×2 at 0.7779 0.5879 0.6027
O ×2 at 0.2240 0.8865 0.3974
O ×2 at 0.6147 0.0980 0.6109
O ×2 at 0.3961 0.3793 0.3990
O ×2 at 0.0926 0.6027 0.6063
O ×2 at 0.9111 0.8858 0.3971
O ×2 at 0.4100 0.5238 0.6056
O ×2 at 0.5931 0.9535 0.3961
O ×2 at 0.9291 0.0921 0.6049
O ×2 at 0.0774 0.3835 0.3917
Volume 52.1 Å³ per formula unit, formation energy -1.980 eV/atom

---

Sr3In3N5
Space group P-1 (No. 2), 22 atoms in the conventional cell
Cell: a = 6.424 Å, b = 7.447 Å, c = 9.065 Å, α = 106.25 °, β = 107.85 °, γ = 95.11 °
Sr ×2 at 0.8057 0.4198 0.5996
Sr ×2 at 0.6759 0.8675 0.8879
Sr ×2 at 0.6507 0.6379 0.1897
In ×2 at 0.8988 0.3094 0.9646
In ×2 at 0.7250 0.9485 0.5628
In ×2 at 0.1535 0.8543 0.7206
N ×2 at 0.9912 0.0905 0.7985
N ×2 at 0.8637 0.6957 0.4984
N ×2 at 0.7562 0.5304 0.8759
N ×2 at 0.4099 0.9158 0.6173
N ×2 at 0.3212 0.7592 0.9187
Volume 194.5 Å³ per formula unit, formation energy -0.371 eV/atom

Relaxed crystal structures (±5 kJ/mol per atom)

### SmYB12
Space group P4/mmm (No. 123), 14 atoms in the conventional cell
Cell: a = 4.103 Å, c = 8.205 Å
Sm ×1; neighbours 24 B at 3.02 Å, 2 Y at 4.10 Å, 4 Sm at 4.10 Å
Y ×1; neighbours 24 B at 3.00 Å, 2 Sm at 4.10 Å, 4 Y at 4.10 Å
B ×8; neighbours 5 B at 1.64–1.75 Å, 2 Y at 3.00 Å, 2 Sm at 3.03 Å
B ×2; neighbours 5 B at 1.62–1.74 Å, 4 Y at 3.01 Å
B ×2; neighbours 5 B at 1.65–1.75 Å, 4 Sm at 3.02 Å
Volume 138.1 Å³ per formula unit, formation energy -638 kJ/mol
Same arrangement of atoms: SrLaB12, SrSmB12, LaGdB12

### CsK3
Space group I4/mmm (No. 139), 8 atoms in the conventional cell
Cell: a = 6.815 Å, c = 13.557 Å
Cs ×2; neighbours 12 K at 4.81 Å
K ×4; neighbours 8 K at 4.81 Å, 4 Cs at 4.81 Å
K ×2; neighbours 8 K at 4.81 Å, 4 Cs at 4.82 Å
Volume 314.8 Å³ per formula unit, formation energy 3 kJ/mol
Same arrangement of atoms: Pt3Sb, SmDy3, TcPt3, Sr3Nb